Crystal structures (computed, from a machine-learned potential, ±1.2 kcal/mol per atom)

YCu2Ga
Space group Fm-3m (No. 225), 16 atoms in the conventional cell
Cell: a = 6.391 Å
Y ×4 at 0.5000 0.5000 0.0000; neighbours 8 Cu at 2.77 Å, 6 Ga at 3.20 Å, 12 Y at 4.52 Å
Ga ×4 at 0.0000 0.5000 0.0000; neighbours 8 Cu at 2.77 Å, 6 Y at 3.20 Å
Cu ×8 at 0.7500 0.7500 0.7500; neighbours 4 Ga at 2.77 Å, 4 Y at 2.77 Å, 6 Cu at 3.20 Å
Volume 65.3 Å³ per formula unit, formation energy −35 kcal/mol

Sm7Br3O18
Space group P6_3/m (No. 176), 56 atoms in the conventional cell
Cell: a = 15.427 Å, c = 4.173 Å
Sm ×6 at 0.5409 0.8860 0.2500; neighbours 6 O at 2.30–2.44 Å, 3 Br at 2.96–3.13 Å
Sm ×6 at 0.8728 0.1353 0.2500; neighbours 10 O at 2.38–2.73 Å
Sm ×2 at 0.6667 0.3333 0.2500; neighbours 12 O at 2.39–3.12 Å
Br ×6 at 0.5579 0.6181 0.2500; neighbours 3 Sm at 2.96–3.13 Å
O ×6 at 0.8342 0.3626 0.2500; neighbours 1 O at 1.49 Å, 3 Sm at 2.30–2.39 Å
O ×6 at 0.7130 0.9449 0.2500; neighbours 1 O at 1.47 Å, 4 Sm at 2.34–2.73 Å
O ×6 at 0.8154 0.9608 0.2500; neighbours 1 O at 1.47 Å, 3 Sm at 2.38–2.45 Å
O ×6 at 0.8223 0.2607 0.2500; neighbours 1 O at 1.49 Å, 4 Sm at 2.40–3.12 Å
O ×6 at 0.7382 0.7931 0.2500; neighbours 3 Sm at 2.42–2.49 Å
O ×6 at 0.4298 0.7053 0.2500; neighbours 3 Sm at 2.44–2.46 Å
Volume 430.0 Å³ per formula unit, formation energy −1287 kcal/mol

Cs3CoF6
Space group Fm-3m (No. 225), 40 atoms in the conventional cell
Cell: a = 9.190 Å
Cs ×8 at 0.2500 0.7500 0.2500; neighbours 12 F at 3.28 Å
Cs ×4 at 0.5000 0.5000 0.0000; neighbours 6 F at 2.75 Å
Co ×4 at 0.0000 0.0000 0.5000; neighbours 6 F at 1.84 Å
F ×24 at 0.2003 0.5000 0.0000; neighbours 1 Co at 1.84 Å, 5 Cs at 2.75–3.28 Å
Volume 194.1 Å³ per formula unit, formation energy −623 kcal/mol

---

Polymorphs of Mg6YGa (±5 kJ/mol)

A) Amm2, 183.1 Å³ per formula unit, relative energy 5.8 kJ/mol; a = 4.958 Å, b = 6.410 Å, c = 11.520 Å
   Y (0.500, 0.000, 0.684): 2 Ga at 3.00 Å, 10 Mg at 3.20–3.39 Å
   Mg (0.500, 0.251, 0.924): 8 Mg at 3.03–3.40 Å, 2 Ga at 3.14 Å, 2 Y at 3.20–3.39 Å
   Mg (0.500, 0.500, 0.663): 10 Mg at 3.07–3.40 Å, 2 Y at 3.21 Å
   Mg (0.000, 0.747, 0.576): 8 Mg at 3.03–3.35 Å, 2 Y at 3.21 Å, 1 Ga at 3.23 Å
   Mg (0.000, 0.500, 0.821): 10 Mg at 3.07–3.35 Å, 2 Ga at 3.21 Å
   Ga (0.000, 0.000, 0.831): 2 Y at 3.00 Å, 8 Mg at 3.14–3.23 Å

B) Amm2, 182.2 Å³ per formula unit, relative energy 0.0 kJ/mol; a = 5.025 Å, b = 6.129 Å, c = 11.833 Å
   Y (0.500, 0.000, 0.181): 2 Ga at 3.08 Å, 10 Mg at 3.15–3.37 Å
   Mg (0.500, 0.253, 0.427): 8 Mg at 3.03–3.24 Å, 1 Ga at 3.14 Å, 2 Y at 3.30–3.37 Å
   Mg (0.000, 0.751, 0.076): 8 Mg at 3.05–3.50 Å, 2 Ga at 3.10 Å, 2 Y at 3.19 Å
   Mg (0.000, 0.000, 0.342): 10 Mg at 3.09–3.50 Å, 2 Y at 3.15 Å
   Mg (0.000, 0.500, 0.312): 10 Mg at 3.09–3.48 Å, 2 Ga at 3.10 Å
   Ga (0.500, 0.500, 0.158): 2 Y at 3.08 Å, 8 Mg at 3.10–3.14 Å

---

Crystal structure (±0.05 eV per atom)

### Li2YGa
Space group F-43m (No. 216), 16 atoms in the conventional cell
Cell: a = 6.807 Å
Li ×4 at 0.5000 0.0000 0.5000; neighbours 4 Y at 2.95 Å, 4 Li at 2.95 Å
Li ×4 at 0.7500 0.2500 0.2500; neighbours 4 Ga at 2.95 Å, 4 Li at 2.95 Å, 6 Y at 3.40 Å
Y ×4 at 0.7500 0.7500 0.2500; neighbours 4 Ga at 2.95 Å, 10 Li at 2.95–3.40 Å
Ga ×4 at 0.5000 0.0000 0.0000; neighbours 4 Li at 2.95 Å, 4 Y at 2.95 Å
Volume 78.9 Å³ per formula unit, formation energy -1.15 eV per formula unit

---

Polymorphs of Y5Ga3 (±1.2 kcal/mol)

1) P4/ncc, 204.5 Å³ per formula unit, energy above the lowest 0.0 kcal/mol; a = 7.607 Å, c = 14.134 Å; origin choice 2
   Y (0.088, 0.573, 0.897): 5 Ga at 3.03–3.22 Å, 11 Y at 3.40–4.15 Å
   Y (0.750, 0.750, 0.762): 6 Ga at 3.02–3.77 Å, 8 Y at 3.47–3.55 Å
   Ga (0.873, 0.127, 0.250): 1 Ga at 2.64 Å, 8 Y at 3.02–3.10 Å
   Ga (0.250, 0.250, 0.004): 10 Y at 3.14–3.77 Å
2) P-1, 206.8 Å³ per formula unit, energy above the lowest 0.4 kcal/mol; a = 6.531 Å, b = 8.525 Å, c = 8.539 Å, α = 119.5 °, β = 91.1 °, γ = 90.4 °
   Y (0.999, 0.694, 0.321): 6 Ga at 3.00–3.26 Å, 9 Y at 3.33–4.57 Å
   Y (0.501, 0.362, 0.651): 6 Ga at 3.00–3.22 Å, 9 Y at 3.33–4.26 Å
   Y (0.726, 0.008, 0.243): 4 Ga at 3.03–3.13 Å, 10 Y at 3.55–4.19 Å
   Y (0.220, 0.229, 0.232): 4 Ga at 3.01–3.10 Å, 10 Y at 3.56–3.97 Å
   Y (0.265, 0.748, 0.995): 5 Ga at 3.00–3.75 Å, 10 Y at 3.52–4.19 Å
   Ga (0.697, 0.002, 0.594): 1 Ga at 3.00 Å, 8 Y at 3.02–3.23 Å
   Ga (0.185, 0.589, 0.590): 1 Ga at 2.83 Å, 8 Y at 3.04–3.11 Å
   Ga (0.276, 0.398, 0.999): 9 Y at 3.00–3.75 Å

---

YEGa, E = Ni, Pd and Pt, space group Pnma (No. 62) (±0.05 eV/atom)

compound,a (Å),b (Å),c (Å),volume per formula unit (Å³),E–Ga distance (Å),energy of formation (eV/atom)
YNiGa,6.866,4.267,7.305,53.5,2.49,-0.692
YPdGa,6.890,4.424,7.552,57.5,2.58,-0.967
YPtGa,6.874,4.387,7.578,57.1,2.57,-1.158

---

Crystal structures (±1.2 kcal/mol per atom)

### Ba6Y2Ga4O15
Space group P2/c (No. 13), 54 atoms in the conventional cell
Cell: a = 7.926 Å, b = 5.943 Å, c = 18.375 Å, β = 91.27 °
Ba ×4 at 0.9999 0.7548 0.0785; neighbours 10 O at 2.51–3.19 Å
Ba ×4 at 0.5264 0.7508 0.0903; neighbours 10 O at 2.71–3.54 Å
Ba ×2 at 0.5000 0.7199 0.7500; neighbours 10 O at 2.63–3.61 Å
Ba ×2 at 0.0000 0.6714 0.7500; neighbours 8 O at 2.68–2.98 Å
Y ×4 at 0.7465 0.7480 0.9100; neighbours 6 O at 2.20–2.35 Å
Ga ×4 at 0.7450 0.7453 0.5585; neighbours 4 O at 1.85–1.87 Å
Ga ×4 at 0.7296 0.7741 0.2660; neighbours 4 O at 1.80–1.86 Å
O ×2 at 0.5000 0.1966 0.7500; neighbours 2 Ga at 1.85 Å, 4 Ba at 2.83–3.11 Å
O ×4 at 0.7325 0.5141 0.0027; neighbours 1 Ga at 1.85 Å, 1 Y at 2.20 Å, 4 Ba at 2.71–3.07 Å
O ×4 at 0.5473 0.7667 0.6095; neighbours 1 Ga at 1.85 Å, 1 Y at 2.35 Å, 3 Ba at 2.63–3.10 Å
O ×4 at 0.7321 0.0167 0.9919; neighbours 1 Ga at 1.87 Å, 1 Y at 2.20 Å, 4 Ba at 2.85–3.05 Å
O ×4 at 0.8104 0.3336 0.6820; neighbours 1 Ga at 1.80 Å, 4 Ba at 2.51–3.61 Å
O ×4 at 0.7482 0.4489 0.8368; neighbours 1 Ga at 1.86 Å, 1 Y at 2.23 Å, 4 Ba at 2.78–2.98 Å
O ×4 at 0.7781 0.9557 0.8088; neighbours 1 Ga at 1.82 Å, 1 Y at 2.25 Å, 4 Ba at 2.68–3.54 Å
O ×4 at 0.9674 0.7562 0.5906; neighbours 1 Ga at 1.85 Å, 1 Y at 2.27 Å, 4 Ba at 2.93–3.12 Å
Volume 432.7 Å³ per formula unit, formation energy -1882 kcal/mol

### Ho2Ni22C3
Space group Cmce (No. 64), 216 atoms in the conventional cell
Cell: a = 11.269 Å, b = 14.842 Å, c = 14.459 Å
Ho ×8 at 0.2500 0.9335 0.7500; neighbours 2 C at 2.99 Å, 20 Ni at 3.00–3.19 Å
Ho ×8 at 0.5000 0.7930 0.4716; neighbours 19 Ni at 2.76–3.46 Å, 2 C at 3.21 Å
Ni ×16 at 0.3203 0.7501 0.8178; neighbours 1 C at 1.90 Å, 10 Ni at 2.39–2.75 Å, 2 Ho at 3.00–3.07 Å
Ni ×8 at 0.5000 0.9389 0.6578; neighbours 1 C at 1.89 Å, 9 Ni at 2.39–2.59 Å, 3 Ho at 3.12–3.46 Å
Ni ×16 at 0.6110 0.3798 0.5773; neighbours 1 C at 1.91 Å, 10 Ni at 2.38–2.70 Å, 2 Ho at 2.94–3.05 Å
Ni ×16 at 0.3255 0.9234 0.5496; neighbours 1 C at 1.88 Å, 10 Ni at 2.38–2.69 Å, 2 Ho at 2.98–3.02 Å
Ni ×16 at 0.8241 0.0356 0.5729; neighbours 11 Ni at 2.27–2.61 Å, 1 Ho at 3.09 Å
Ni ×16 at 0.3921 0.7866 0.6559; neighbours 1 C at 1.90 Å, 10 Ni at 2.41–2.65 Å, 2 Ho at 2.93–3.03 Å
Ni ×16 at 0.1275 0.9238 0.1299; neighbours 1 C at 1.88 Å, 11 Ni at 2.44–2.87 Å, 2 Ho at 2.83–3.07 Å
Ni ×16 at 0.8306 0.1229 0.7018; neighbours 11 Ni at 2.27–2.66 Å, 1 Ho at 3.04 Å
Ni ×8 at 0.5000 0.6804 0.7672; neighbours 1 C at 1.89 Å, 11 Ni at 2.29–2.98 Å, 1 Ho at 2.98 Å
Ni ×8 at 0.5000 0.6446 0.5862; neighbours 13 Ni at 2.48–2.70 Å, 1 Ho at 2.76 Å
Ni ×8 at 0.5000 0.5011 0.6745; neighbours 1 C at 1.83 Å, 11 Ni at 2.44–2.98 Å, 2 Ho at 3.18 Å
Ni ×8 at 0.5000 0.8406 0.7888; neighbours 9 Ni at 2.38–2.47 Å, 3 Ho at 3.19–3.30 Å
Ni ×4 at 0.0000 0.0000 0.5000; neighbours 12 Ni at 2.31–2.52 Å
Ni ×16 at 0.7218 0.1887 0.9512; neighbours 2 C at 1.93–1.96 Å, 9 Ni at 2.36–2.65 Å, 2 Ho at 3.14–3.16 Å
Ni ×4 at 0.5000 0.0000 0.5000; neighbours 10 Ni at 2.38–2.62 Å, 2 Ho at 3.10 Å
C ×8 at 0.5000 0.5549 0.7887; neighbours 5 Ni at 1.83–1.89 Å
C ×16 at 0.2554 0.8131 0.5841; neighbours 6 Ni at 1.88–1.96 Å, 2 Ho at 2.99–3.21 Å
Volume 302.3 Å³ per formula unit, formation energy -80 kcal/mol

### Zr3Al2
Space group P4_2/mnm (No. 136), 20 atoms in the conventional cell
Cell: a = 7.604 Å, c = 6.986 Å
Zr ×4 at 0.5000 0.0000 0.2500; neighbours 4 Al at 3.03 Å, 10 Zr at 3.26–3.49 Å
Zr ×4 at 0.8418 0.8418 0.0000; neighbours 6 Al at 2.81–2.92 Å, 11 Zr at 3.35–4.24 Å
Zr ×4 at 0.6968 0.3032 0.0000; neighbours 6 Al at 2.78–2.91 Å, 11 Zr at 3.26–4.24 Å
Al ×8 at 0.6216 0.6216 0.2163; neighbours 2 Al at 2.61–3.02 Å, 8 Zr at 2.78–3.03 Å
Volume 101.0 Å³ per formula unit, formation energy -50 kcal/mol
Same arrangement of atoms: Dy3Al2, Hf3Al2, Er3Al2, Lu3Al2

### PbNd3N
Space group Imm2 (No. 44), 10 atoms in the conventional cell
Cell: a = 4.429 Å, b = 4.940 Å, c = 11.769 Å
Nd ×2 at 0.5000 0.0000 0.2653; neighbours 1 N at 2.22 Å, 4 Pb at 3.32 Å, 8 Nd at 3.60–3.95 Å
Nd ×2 at 0.5000 0.5000 0.4873; neighbours 2 N at 2.50 Å, 8 Nd at 3.36–3.95 Å, 4 Pb at 3.46–4.06 Å
Nd ×2 at 0.0000 0.0000 0.5308; neighbours 2 N at 2.39 Å, 8 Nd at 3.36–3.83 Å, 4 Pb at 3.50–4.02 Å
Pb ×2 at 0.0000 0.5000 0.2613; neighbours 12 Nd at 3.32–4.06 Å
N ×2 at 0.5000 0.0000 0.4540; neighbours 5 Nd at 2.22–2.50 Å
Volume 128.7 Å³ per formula unit, formation energy -106 kcal/mol

### CaC2S2O2F2
Space group P-1 (No. 2), 9 atoms in the conventional cell
Cell: a = 3.725 Å, b = 5.131 Å, c = 8.547 Å, α = 99.05 °, β = 90.02 °, γ = 111.03 °
Ca ×1 at 0.0000 0.0000 0.0000; neighbours 4 O at 2.36 Å
C ×2 at 0.1905 0.3814 0.2581; neighbours 1 F at 1.36 Å, 1 S at 1.65 Å
S ×2 at 0.3670 0.7314 0.2862; neighbours 1 O at 1.56 Å, 1 C at 1.65 Å
O ×2 at 0.4065 0.8100 0.1161; neighbours 1 S at 1.56 Å, 2 Ca at 2.36 Å
F ×2 at 0.1482 0.2974 0.4022; neighbours 1 C at 1.36 Å
Volume 150.3 Å³ per formula unit, formation energy -183 kcal/mol

### KPbO2
Space group P-1 (No. 2), 16 atoms in the conventional cell
Cell: a = 6.411 Å, b = 6.922 Å, c = 7.427 Å, α = 117.26 °, β = 94.29 °, γ = 104.94 °
K ×2 at 0.4680 0.2486 0.9935; neighbours 6 O at 2.67–2.79 Å
K ×2 at 0.0248 0.7476 0.7478; neighbours 6 O at 2.72–3.02 Å
Pb ×2 at 0.9395 0.2327 0.7441; neighbours 3 O at 2.20–2.21 Å
Pb ×2 at 0.5087 0.7405 0.5012; neighbours 6 O at 2.12–2.35 Å
O ×2 at 0.6883 0.4911 0.4029; neighbours 2 Pb at 2.19 Å, 3 K at 2.72–2.75 Å
O ×2 at 0.2768 0.0275 0.1963; neighbours 2 Pb at 2.15–2.21 Å, 4 K at 2.72–3.02 Å
O ×2 at 0.2863 0.9765 0.5670; neighbours 3 Pb at 2.21–2.35 Å, 2 K at 2.79–2.84 Å
O ×2 at 0.7106 0.4308 0.7936; neighbours 2 Pb at 2.12–2.20 Å, 3 K at 2.67–2.74 Å
Volume 69.0 Å³ per formula unit, formation energy -125 kcal/mol

### MnPd2Zn
Space group I4/mmm (No. 139), 8 atoms in the conventional cell
Cell: a = 4.111 Å, c = 6.779 Å
Mn ×2 at 0.0000 0.0000 0.0000; neighbours 8 Pd at 2.66 Å, 6 Zn at 2.91–3.39 Å
Zn ×2 at 0.5000 0.5000 0.0000; neighbours 8 Pd at 2.66 Å, 6 Mn at 2.91–3.39 Å
Pd ×4 at 0.5000 0.0000 0.7500; neighbours 4 Mn at 2.66 Å, 4 Zn at 2.66 Å, 6 Pd at 2.91–3.39 Å
Volume 57.3 Å³ per formula unit, formation energy -53 kcal/mol
Same arrangement of atoms: MgNbIr2, Rh2CdSb

### La2Re2Si2C
Space group C2/m (No. 12), 14 atoms in the conventional cell
Cell: a = 11.189 Å, b = 4.106 Å, c = 7.243 Å, β = 128.05 °
La ×4 at 0.5717 0.0000 0.3034; neighbours 2 C at 2.74 Å, 6 Si at 3.13–3.97 Å, 6 Re at 3.31–3.49 Å, 6 La at 3.63–4.11 Å
Re ×4 at 0.2040 0.0000 0.0857; neighbours 1 C at 1.96 Å, 3 Si at 2.45–2.47 Å, 2 Re at 2.90 Å, 6 La at 3.31–3.49 Å
Si ×4 at 0.6514 0.5000 0.7040; neighbours 3 Re at 2.45–2.47 Å, 6 La at 3.13–3.97 Å
C ×2 at 0.0000 0.0000 0.0000; neighbours 2 Re at 1.96 Å, 4 La at 2.74 Å
Volume 131.0 Å³ per formula unit, formation energy -89 kcal/mol